Relaxed crystal structures (calculated, machine-learned potential, ±0.03 eV per atom)

MnInO3
Space group P6_3/mmc (No. 194), 10 atoms in the conventional cell
Cell: a = 3.376 Å, c = 11.602 Å
Mn ×2; neighbours 5 O at 1.91–1.95 Å
In ×2; neighbours 8 O at 2.19–2.90 Å
O ×4; neighbours 1 Mn at 1.91 Å, 3 In at 2.19 Å
O ×2; neighbours 3 Mn at 1.95 Å, 2 In at 2.90 Å
Volume 57.3 Å³ per formula unit, formation energy -9.90 eV per formula unit
Same arrangement of atoms: AlInO3, YFeO3

Hg2V2O7
Space group Pc (No. 7), 44 atoms in the conventional cell
Cell: a = 2.853 Å, b = 16.917 Å, c = 14.083 Å, β = 98.55 °
V ×2; neighbours 7 O at 1.72–2.60 Å, 2 V at 2.85 Å
V ×2; neighbours 5 O at 1.90–2.04 Å, 4 V at 2.80–2.85 Å
V ×2; neighbours 5 O at 1.77–1.94 Å, 4 V at 2.80–2.85 Å
V ×2; neighbours 6 O at 1.70–2.19 Å, 2 V at 2.85 Å
Hg ×2; neighbours 1 O at 2.51 Å
Hg ×2; neighbours 1 O at 2.72 Å
Hg ×2; neighbours 2 Hg at 2.85 Å
Hg ×2; neighbours 2 Hg at 2.85 Å
O ×2; neighbours 1 O at 1.21 Å
O ×2; neighbours 3 V at 1.77–2.04 Å
O ×2; neighbours 1 O at 1.47 Å, 2 V at 1.97–2.03 Å
O ×2; neighbours 1 O at 1.47 Å, 2 V at 1.91–2.60 Å, 1 Hg at 2.72 Å
O ×2; neighbours 2 V at 1.70–2.00 Å
O ×2; neighbours 3 V at 1.90–1.95 Å
O ×2; neighbours 1 O at 1.47 Å, 1 V at 1.91 Å, 1 Hg at 2.51 Å
O ×2; neighbours 3 V at 1.93–1.96 Å
O ×2; neighbours 1 O at 1.21 Å
O ×2; neighbours 1 O at 1.21 Å
O ×2; neighbours 1 O at 1.21 Å
O ×2; neighbours 1 O at 1.47 Å, 2 V at 1.89–2.19 Å
O ×2; neighbours 3 V at 1.91–1.95 Å
O ×2; neighbours 2 V at 1.72–1.99 Å
Volume 168.0 Å³ per formula unit, formation energy -12.21 eV per formula unit

SrMnSbF
Space group P4/nmm (No. 129), 8 atoms in the conventional cell
Cell: a = 4.320 Å, c = 9.406 Å
Sr ×2; neighbours 4 F at 2.51 Å, 4 Sb at 3.51 Å, 4 Mn at 4.06 Å
Mn ×2; neighbours 4 Sb at 2.76 Å, 4 Mn at 3.05 Å, 4 Sr at 4.06 Å
Sb ×2; neighbours 4 Mn at 2.76 Å, 4 Sr at 3.51 Å
F ×2; neighbours 4 Sr at 2.51 Å
Volume 87.8 Å³ per formula unit, formation energy -8.07 eV per formula unit
Same arrangement of atoms: SmFeAsO, CuEuTeF, ZnYAsO, AgThPO

Cs3EuSi6O15
Space group P2_1/c (No. 14), 100 atoms in the conventional cell
Cell: a = 7.143 Å, b = 28.296 Å, c = 9.483 Å, β = 121.19 °
Cs ×4; neighbours 14 O at 3.15–3.88 Å
Cs ×4; neighbours 14 O at 3.00–3.95 Å
Cs ×4; neighbours 12 O at 3.03–3.99 Å
Eu ×4; neighbours 6 O at 2.26–2.33 Å
Si ×4; neighbours 4 O at 1.57–1.65 Å
Si ×4; neighbours 4 O at 1.57–1.64 Å
Si ×4; neighbours 4 O at 1.58–1.64 Å
Si ×4; neighbours 4 O at 1.57–1.65 Å
Si ×4; neighbours 4 O at 1.56–1.65 Å
Si ×4; neighbours 4 O at 1.57–1.65 Å
O ×4; neighbours 1 Si at 1.57 Å, 1 Eu at 2.32 Å, 3 Cs at 3.08–3.96 Å
O ×4; neighbours 2 Si at 1.62 Å, 1 Cs at 3.45 Å
O ×4; neighbours 2 Si at 1.63 Å, 3 Cs at 3.08–3.95 Å
O ×4; neighbours 2 Si at 1.65 Å, 3 Cs at 3.26–3.75 Å
O ×4; neighbours 2 Si at 1.62 Å, 3 Cs at 3.27–3.88 Å
O ×4; neighbours 1 Si at 1.56 Å, 1 Eu at 2.26 Å, 3 Cs at 3.45–3.63 Å
O ×4; neighbours 2 Si at 1.64 Å, 3 Cs at 3.00–3.88 Å
O ×4; neighbours 2 Si at 1.65 Å, 3 Cs at 3.35–3.69 Å
O ×4; neighbours 2 Si at 1.61 Å, 2 Cs at 3.34–3.44 Å
O ×4; neighbours 2 Si at 1.62 Å, 2 Cs at 3.15–3.88 Å
O ×4; neighbours 1 Si at 1.57 Å, 1 Eu at 2.27 Å, 2 Cs at 3.29–3.38 Å
O ×4; neighbours 1 Si at 1.57 Å, 1 Eu at 2.30 Å, 3 Cs at 3.20–3.74 Å
O ×4; neighbours 1 Si at 1.58 Å, 1 Eu at 2.33 Å, 3 Cs at 3.03–3.83 Å
O ×4; neighbours 2 Si at 1.63 Å, 3 Cs at 3.37–3.99 Å
O ×4; neighbours 1 Si at 1.57 Å, 1 Eu at 2.30 Å, 3 Cs at 3.19–3.43 Å
Volume 409.9 Å³ per formula unit, formation energy -77.55 eV per formula unit